Relaxed crystal structures (computed, ±0.7 kcal/mol per atom)

CeSe2
Space group P1 (No. 1), 12 atoms in the conventional cell
Cell: a = 7.129 Å, b = 7.337 Å, c = 7.416 Å, α = 69.53 °, β = 70.75 °, γ = 78.29 °
Ce ×1 at 0.6207 0.8991 0.8262; neighbours 7 Se at 2.81–3.10 Å
Ce ×1 at 0.7815 0.1492 0.1596; neighbours 7 Se at 2.78–3.15 Å
Ce ×1 at 0.1592 0.0383 0.5556; neighbours 7 Se at 2.81–3.03 Å
Ce ×1 at 0.7009 0.5799 0.3862; neighbours 8 Se at 2.86–3.11 Å
Se ×1 at 0.5689 0.5184 0.0898; neighbours 3 Ce at 2.79–2.86 Å
Se ×1 at 0.9147 0.8220 0.4816; neighbours 4 Ce at 2.87–2.99 Å
Se ×1 at 0.9585 0.8308 0.9907; neighbours 4 Ce at 2.90–3.07 Å
Se ×1 at 0.4694 0.2279 0.5453; neighbours 4 Ce at 2.81–3.15 Å
Se ×1 at 0.0478 0.3362 0.2209; neighbours 3 Ce at 2.78–2.93 Å
Se ×1 at 0.4008 0.6932 0.7047; neighbours 3 Ce at 2.85–2.90 Å
Se ×1 at 0.8211 0.2718 0.7330; neighbours 4 Ce at 2.88–3.10 Å
Se ×1 at 0.4492 0.9593 0.2076; neighbours 4 Ce at 2.84–3.11 Å
Volume 85.3 Å³ per formula unit, formation energy -114 kcal/mol

CeSe2
Space group P1 (No. 1), 72 atoms in the conventional cell
Cell: a = 7.638 Å, b = 13.705 Å, c = 19.761 Å, α = 89.33 °, β = 88.56 °, γ = 87.76 °
Ce: neighbours 6 to 10 Se at 2.77–4.05 Å
Se: neighbours 0 to 2 Se at 2.36–2.84 Å, 2 to 6 Ce at 2.77–4.05 Å
Volume 86.1 Å³ per formula unit, formation energy -121 kcal/mol

CeSe2
Space group P1 (No. 1), 72 atoms in the conventional cell
Cell: a = 5.597 Å, b = 11.218 Å, c = 33.307 Å, α = 83.55 °, β = 88.05 °, γ = 78.52 °
Ce: neighbours 7 to 9 Se at 2.78–3.94 Å
Se: neighbours 0 to 2 Se at 2.37–2.86 Å, 2 to 6 Ce at 2.78–3.94 Å
Volume 84.8 Å³ per formula unit, formation energy -122 kcal/mol

CeSe2
Space group P1 (No. 1), 36 atoms in the conventional cell
Cell: a = 10.998 Å, b = 11.046 Å, c = 11.380 Å, α = 79.12 °, β = 61.76 °, γ = 65.50 °
Ce ×1 at 0.6844 0.1041 0.1318; neighbours 7 Se at 2.86–3.63 Å
Ce ×1 at 0.3335 0.9600 0.2690; neighbours 8 Se at 2.89–3.40 Å
Ce ×1 at 0.3953 0.5088 0.7658; neighbours 6 Se at 2.62–2.97 Å
Ce ×1 at 0.3798 0.4737 0.2920; neighbours 9 Se at 2.93–3.72 Å
Ce ×1 at 0.0105 0.7304 0.1841; neighbours 8 Se at 2.89–3.22 Å
Ce ×1 at 0.1320 0.9640 0.8168; neighbours 7 Se at 2.72–3.62 Å
Ce ×1 at 0.7810 0.7486 0.0115; neighbours 7 Se at 2.79–3.17 Å
Ce ×1 at 0.4884 0.7371 0.9334; neighbours 6 Se at 2.78–3.23 Å
Ce ×1 at 0.0200 0.2546 0.5396; neighbours 7 Se at 2.75–3.30 Å
Ce ×1 at 0.0347 0.7567 0.6259; neighbours 8 Se at 2.94–3.34 Å
Ce ×1 at 0.6513 0.5872 0.4017; neighbours 8 Se at 2.94–3.45 Å
Ce ×1 at 0.2037 0.3054 0.1118; neighbours 8 Se at 2.85–3.64 Å
Se ×1 at 0.9896 0.9979 0.0931; neighbours 3 Ce at 2.79–2.89 Å
Se ×1 at 0.0299 0.1638 0.3255; neighbours 3 Ce at 2.75–2.99 Å
Se ×1 at 0.3538 0.5700 0.5336; neighbours 4 Ce at 2.80–3.00 Å
Se ×1 at 0.6724 0.3173 0.2866; neighbours 1 Se at 2.37 Å, 3 Ce at 2.93–3.36 Å
Se ×1 at 0.0010 0.5016 0.3677; neighbours 1 Se at 2.40 Å, 5 Ce at 2.96–3.72 Å
Se ×1 at 0.8347 0.9938 0.8607; neighbours 4 Ce at 2.94–3.34 Å
Se ×1 at 0.5147 0.6805 0.1906; neighbours 5 Ce at 2.92–3.21 Å
Se ×1 at 0.4434 0.7636 0.6982; neighbours 4 Ce at 2.89–3.45 Å
Se ×1 at 0.0939 0.4828 0.5264; neighbours 1 Se at 2.40 Å, 3 Ce at 2.91–3.13 Å
Se ×1 at 0.8954 0.8652 0.4435; neighbours 1 Se at 2.38 Å, 2 Ce at 2.94–3.02 Å
Se ×1 at 0.7033 0.3943 0.6157; neighbours 3 Ce at 2.79–3.02 Å
Se ×1 at 0.5267 0.0002 0.9701; neighbours 1 Se at 2.46 Å, 5 Ce at 3.11–3.64 Å
Se ×1 at 0.3539 0.2130 0.2945; neighbours 5 Ce at 2.97–3.30 Å
Se ×1 at 0.1593 0.7817 0.3232; neighbours 1 Se at 2.38 Å, 4 Ce at 3.01–3.22 Å
Se ×1 at 0.3343 0.5355 0.0402; neighbours 5 Ce at 2.91–3.21 Å
Se ×1 at 0.6623 0.8602 0.2848; neighbours 5 Ce at 2.95–3.40 Å
Se ×1 at 0.1718 0.9629 0.5563; neighbours 4 Ce at 2.79–3.02 Å
Se ×1 at 0.0979 0.7062 0.8742; neighbours 5 Ce at 2.87–3.22 Å
Se ×1 at 0.6944 0.3639 0.0671; neighbours 1 Se at 2.37 Å, 2 Ce at 2.86–3.05 Å
Se ×1 at 0.2794 0.0078 0.0241; neighbours 1 Se at 2.46 Å, 4 Ce at 2.92–3.62 Å
Se ×1 at 0.3086 0.3080 0.8296; neighbours 2 Ce at 2.62–2.85 Å
Se ×1 at 0.9202 0.5176 0.1456; neighbours 4 Ce at 2.92–3.07 Å
Se ×1 at 0.0480 0.2302 0.7717; neighbours 2 Ce at 2.72–2.75 Å
Se ×1 at 0.7964 0.6513 0.7935; neighbours 3 Ce at 2.78–2.97 Å
Volume 92.3 Å³ per formula unit, formation energy -115 kcal/mol